Crystal structure (computed, machine-learned potential, ±0.03 eV per atom)

Cs2KCrF6
Space group Fm-3m (No. 225), 40 atoms in the conventional cell
Cell: a = 8.926 Å
Cs ×8 at 0.2500 0.2500 0.7500
K ×4 at 0.0000 0.0000 0.0000
Cr ×4 at 0.0000 0.0000 0.5000
F ×24 at 0.5000 0.0000 0.7858
Volume 177.8 Å³ per formula unit, formation energy -31.35 eV per formula unit